Relaxed crystal structures (calculated, machine-learned potential, ±0.07 eV/atom)

ThRu3B2
Space group P6/mmm (No. 191), 6 atoms in the conventional cell
Cell: a = 5.497 Å, c = 3.074 Å
Th ×1 at 0.0000 0.0000 0.0000
B ×2 at 0.3333 0.6667 0.0000
Ru ×3 at 0.5000 0.0000 0.5000
Volume 80.5 Å³ per formula unit, formation energy -0.481 eV/atom

YThRu6B4
Space group Pmmm (No. 47), 12 atoms in the conventional cell
Cell: a = 3.048 Å, b = 5.482 Å, c = 9.478 Å
Y ×1 at 0.5000 0.5000 0.0000
Th ×1 at 0.5000 0.0000 0.5000
B ×2 at 0.5000 0.0000 0.8337
B ×2 at 0.5000 0.5000 0.3323
Ru ×1 at 0.0000 0.0000 0.0000
Ru ×1 at 0.0000 0.5000 0.5000
Ru ×4 at 0.0000 0.2531 0.7535
Volume 158.4 Å³ per formula unit, formation energy -0.456 eV/atom

---

Relaxed crystal structures (±1.5 kcal/mol per atom)

TmRuB4
Space group Pbam (No. 55), 24 atoms in the conventional cell
Cell: a = 5.900 Å, b = 11.408 Å, c = 3.503 Å
Tm ×4 at 0.6292 0.1498 0.5000; neighbours 14 B at 2.60–2.74 Å, 4 Ru at 2.94–3.09 Å, 5 Tm at 3.50–3.74 Å
B ×4 at 0.9761 0.1925 0.0000; neighbours 3 B at 1.74–1.86 Å, 2 Ru at 2.30 Å, 4 Tm at 2.67–2.74 Å
B ×4 at 0.7905 0.3143 0.0000; neighbours 3 B at 1.77–1.86 Å, 2 Ru at 2.23 Å, 4 Tm at 2.69–2.74 Å
B ×4 at 0.8647 0.4700 0.0000; neighbours 3 B at 1.73–1.83 Å, 2 Ru at 2.31 Å, 4 Tm at 2.70–2.72 Å
B ×4 at 0.8872 0.0473 0.0000; neighbours 3 B at 1.71–1.74 Å, 4 Ru at 2.36–2.37 Å, 2 Tm at 2.60 Å
Ru ×4 at 0.6404 0.4074 0.5000; neighbours 10 B at 2.23–2.37 Å, 3 Ru at 2.68–3.50 Å, 4 Tm at 2.94–3.09 Å
Volume 58.9 Å³ per formula unit, formation energy -94 kcal/mol

URu3B2
Space group P6/mmm (No. 191), 6 atoms in the conventional cell
Cell: a = 5.460 Å, c = 2.966 Å
U ×1 at 0.0000 0.0000 0.0000; neighbours 2 U at 2.97 Å, 12 Ru at 3.11 Å, 6 B at 3.15 Å
B ×2 at 0.6667 0.3333 0.0000; neighbours 6 Ru at 2.16 Å, 3 U at 3.15 Å
Ru ×3 at 0.5000 0.0000 0.5000; neighbours 4 B at 2.16 Å, 6 Ru at 2.73–2.97 Å, 4 U at 3.11 Å
Volume 76.6 Å³ per formula unit, formation energy -64 kcal/mol

U4Ru12B3
Space group P4/mmm (No. 123), 19 atoms in the conventional cell
Cell: a = 4.127 Å, c = 16.215 Å
U ×2 at 0.0000 0.0000 0.8836; neighbours 12 Ru at 2.80–2.95 Å, 6 U at 3.78–4.15 Å
U ×2 at 0.0000 0.0000 0.3722; neighbours 12 Ru at 2.90–2.92 Å, 6 U at 4.13–4.15 Å
B ×2 at 0.5000 0.5000 0.2401; neighbours 6 Ru at 2.02–2.13 Å
B ×1 at 0.5000 0.5000 0.5000; neighbours 6 Ru at 2.06–2.08 Å
Ru ×2 at 0.5000 0.5000 0.8845; neighbours 1 B at 2.02 Å, 8 Ru at 2.79–2.96 Å, 4 U at 2.92 Å
Ru ×2 at 0.5000 0.5000 0.3715; neighbours 2 B at 2.08–2.13 Å, 8 Ru at 2.89–2.93 Å, 4 U at 2.92 Å
Ru ×2 at 0.5000 0.0000 0.0000; neighbours 8 Ru at 2.79–2.92 Å, 4 U at 2.80 Å
Ru ×4 at 0.5000 0.0000 0.2464; neighbours 2 B at 2.07 Å, 8 Ru at 2.89–2.96 Å, 4 U at 2.90–2.95 Å
Ru ×2 at 0.5000 0.0000 0.5000; neighbours 2 B at 2.06 Å, 8 Ru at 2.92 Å, 4 U at 2.92 Å
Volume 276.2 Å³ per formula unit, formation energy -169 kcal/mol